## Crystal structures (computed, ±1.5 kcal/mol per atom)

### PrCo2B2
Space group I4/mmm (No. 139), 10 atoms in the conventional cell
Cell: a = 3.587 Å, c = 9.872 Å
Pr ×2; neighbours 10 B at 2.99–3.35 Å, 8 Co at 3.05 Å, 8 Pr at 3.59–5.07 Å
Co ×4; neighbours 4 B at 2.00 Å, 4 Co at 2.54 Å, 4 Pr at 3.05 Å
B ×4; neighbours 4 Co at 2.00 Å, 5 Pr at 2.99–3.35 Å
Volume 63.5 Å³ per formula unit, formation energy -54 kcal/mol

### ThH28C12N12O18
Space group C2/c (No. 15), 284 atoms in the conventional cell
Cell: a = 19.008 Å, b = 12.375 Å, c = 12.937 Å, β = 118.76 °
Th ×4; neighbours 10 O at 2.43–2.55 Å
H ×8; neighbours 1 O at 0.97 Å
H ×8; neighbours 1 O at 0.97 Å
H ×8; neighbours 1 N at 1.02 Å
H ×8; neighbours 1 N at 1.02 Å
H ×8; neighbours 1 N at 1.02 Å
H ×8; neighbours 1 N at 1.02 Å
H ×8; neighbours 1 N at 1.01 Å
H ×8; neighbours 1 N at 1.01 Å
H ×8; neighbours 1 N at 1.02 Å
H ×8; neighbours 1 N at 1.01 Å
H ×8; neighbours 1 N at 1.01 Å
H ×8; neighbours 1 N at 1.01 Å
H ×8; neighbours 1 N at 1.01 Å
H ×8; neighbours 1 N at 1.01 Å
C ×8; neighbours 2 O at 1.24–1.27 Å, 1 C at 1.55 Å
C ×8; neighbours 2 O at 1.24–1.27 Å, 1 C at 1.55 Å
C ×8; neighbours 2 O at 1.23–1.28 Å, 1 C at 1.56 Å
C ×8; neighbours 2 O at 1.25 Å, 1 C at 1.54 Å
C ×8; neighbours 3 N at 1.32–1.34 Å
C ×8; neighbours 3 N at 1.32 Å
N ×8; neighbours 2 H at 1.02 Å, 1 C at 1.33 Å
N ×8; neighbours 2 H at 1.02 Å, 1 C at 1.32 Å
N ×8; neighbours 2 H at 1.01 Å, 1 C at 1.34 Å
N ×8; neighbours 2 H at 1.01 Å, 1 C at 1.33 Å
N ×8; neighbours 2 H at 1.01 Å, 1 C at 1.32 Å
N ×8; neighbours 2 H at 1.01 Å, 1 C at 1.33 Å
O ×8; neighbours 1 C at 1.27 Å, 1 Th at 2.47 Å
O ×8; neighbours 1 C at 1.24 Å
O ×8; neighbours 1 C at 1.24 Å
O ×8; neighbours 1 C at 1.27 Å, 1 Th at 2.49 Å
O ×8; neighbours 1 C at 1.28 Å, 1 Th at 2.43 Å
O ×8; neighbours 1 C at 1.23 Å
O ×8; neighbours 1 C at 1.25 Å, 1 Th at 2.55 Å
O ×8; neighbours 1 C at 1.25 Å, 1 Th at 2.55 Å
O ×8; neighbours 2 H at 0.97 Å
Volume 666.9 Å³ per formula unit, formation energy -1390 kcal/mol